Crystal structures (computed, machine-learned potential, ±1.2 kcal/mol per atom)

### LuTl3
Space group Pm-3m (No. 221), 4 atoms in the conventional cell
Cell: a = 4.601 Å
Lu ×1 at 0.0000 0.0000 0.0000; neighbours 12 Tl at 3.25 Å, 6 Lu at 4.60 Å
Tl ×3 at 0.0000 0.5000 0.5000; neighbours 8 Tl at 3.25 Å, 4 Lu at 3.25 Å
Volume 97.4 Å³ per formula unit, formation energy -28 kcal/mol

---

### Co2Ta9S6
Space group P-62m (No. 189), 17 atoms in the conventional cell
Cell: a = 10.175 Å, c = 3.330 Å
Ta ×3 at 0.0000 0.5454 0.5000; neighbours 3 S at 2.51–2.55 Å
Ta ×6 at 0.2624 0.8004 0.0000; neighbours 3 S at 2.40–2.52 Å, 2 Co at 2.47 Å
Co ×2 at 0.3333 0.6667 0.5000; neighbours 6 Ta at 2.47 Å, 2 Co at 3.33 Å
S ×3 at 0.0000 0.7304 0.0000; neighbours 4 Ta at 2.40–2.51 Å
S ×3 at 0.0000 0.2953 0.5000; neighbours 5 Ta at 2.52–2.55 Å
Volume 298.6 Å³ per formula unit, formation energy -332 kcal/mol

---

### Cu3SeO8
Space group Pnma (No. 62), 48 atoms in the conventional cell
Cell: a = 8.072 Å, b = 5.790 Å, c = 12.858 Å
Cu ×8 at 0.7749 0.5052 0.1179; neighbours 6 O at 1.79–2.41 Å
Cu ×4 at 0.4984 0.7500 0.0012; neighbours 6 O at 1.87–2.45 Å
Se ×4 at 0.6083 0.7500 0.3584; neighbours 4 O at 1.61–1.67 Å
O ×8 at 0.4963 0.5094 0.3451; neighbours 1 Se at 1.67 Å, 1 Cu at 1.85 Å
O ×4 at 0.7037 0.7500 0.4700; neighbours 1 Se at 1.63 Å, 3 Cu at 2.41 Å
O ×4 at 0.7407 0.7500 0.2645; neighbours 1 Se at 1.61 Å, 2 Cu at 2.37 Å
O ×4 at 0.7521 0.7500 0.6987; neighbours 2 Cu at 1.82 Å
O ×4 at 0.7968 0.7500 0.0345; neighbours 3 Cu at 1.79–2.45 Å
O ×8 at 0.5507 0.0032 0.0869; neighbours 3 Cu at 1.85–1.88 Å
Volume 150.2 Å³ per formula unit, formation energy -120 kcal/mol

---

### Ni2Ge
Space group P6_3/mmc (No. 194), 6 atoms in the conventional cell
Cell: a = 3.992 Å, c = 5.056 Å
Ni ×2 at 0.6667 0.3333 0.2500; neighbours 5 Ge at 2.30–2.53 Å, 6 Ni at 2.63 Å
Ni ×2 at 0.0000 0.0000 0.0000; neighbours 8 Ni at 2.53–2.63 Å, 6 Ge at 2.63 Å
Ge ×2 at 0.6667 0.3333 0.7500; neighbours 11 Ni at 2.30–2.63 Å
Volume 34.9 Å³ per formula unit, formation energy -23 kcal/mol

---

### LiEuTiO4
Space group Pbcm (No. 57), 28 atoms in the conventional cell
Cell: a = 11.505 Å, b = 5.333 Å, c = 5.269 Å
Li ×4 at 0.5114 0.2500 0.5000; neighbours 4 O at 1.97–2.04 Å
Eu ×4 at 0.8829 0.0180 0.2500; neighbours 9 O at 2.23–3.07 Å
Ti ×4 at 0.2875 0.0063 0.2500; neighbours 6 O at 1.76–2.47 Å
O ×4 at 0.2615 0.7500 0.0000; neighbours 2 Ti at 1.92 Å, 2 Eu at 2.45 Å
O ×4 at 0.7622 0.7500 0.5000; neighbours 2 Ti at 1.94 Å, 2 Eu at 2.39 Å
O ×4 at 0.9254 0.4500 0.2500; neighbours 5 Eu at 2.23–3.07 Å, 1 Ti at 2.47 Å
O ×4 at 0.4406 0.0220 0.2500; neighbours 1 Ti at 1.76 Å, 4 Li at 1.97–2.04 Å
Volume 80.8 Å³ per formula unit, formation energy -516 kcal/mol

---

### Hf3As
Space group C2/c (No. 15), 64 atoms in the conventional cell
Cell: a = 15.371 Å, b = 5.369 Å, c = 15.307 Å, β = 90.25 °
Hf ×8 at 0.4172 0.4631 0.3077; neighbours 4 As at 2.75–2.80 Å, 12 Hf at 3.08–4.24 Å
Hf ×8 at 0.0573 0.5187 0.3334; neighbours 4 As at 2.75–2.80 Å, 12 Hf at 3.08–4.20 Å
Hf ×8 at 0.2386 0.7163 0.4048; neighbours 2 As at 2.74–2.93 Å, 13 Hf at 2.96–4.24 Å
Hf ×8 at 0.3449 0.2239 0.4892; neighbours 2 As at 2.75–2.84 Å, 13 Hf at 2.95–4.20 Å
Hf ×8 at 0.0498 0.7535 0.5169; neighbours 3 As at 2.70–2.93 Å, 11 Hf at 3.03–3.95 Å
Hf ×8 at 0.2333 0.7640 0.8013; neighbours 3 As at 2.71–2.91 Å, 11 Hf at 3.03–4.00 Å
As ×8 at 0.1222 0.5418 0.6677; neighbours 9 Hf at 2.71–2.91 Å
As ×8 at 0.0837 0.0221 0.3722; neighbours 9 Hf at 2.70–2.93 Å
Volume 78.9 Å³ per formula unit, formation energy -71 kcal/mol

---

### SrNiIn4
Space group Cmcm (No. 63), 24 atoms in the conventional cell
Cell: a = 4.443 Å, b = 16.939 Å, c = 7.275 Å
Sr ×4 at 0.0000 0.8788 0.2500; neighbours 13 In at 3.32–3.72 Å, 2 Ni at 3.41 Å, 2 Sr at 4.44 Å
In ×8 at 0.5000 0.8107 0.5502; neighbours 3 Ni at 2.61–2.73 Å, 6 In at 2.91–3.28 Å, 3 Sr at 3.32–3.52 Å
In ×4 at 0.0000 0.9243 0.7500; neighbours 1 Ni at 2.55 Å, 8 In at 3.14–3.28 Å, 3 Sr at 3.34–3.72 Å
In ×4 at 0.5000 0.0000 0.5000; neighbours 6 In at 3.14–3.23 Å, 4 Sr at 3.53 Å
Ni ×4 at 0.5000 0.7261 0.2500; neighbours 7 In at 2.55–2.73 Å, 2 Sr at 3.41 Å
Volume 136.9 Å³ per formula unit, formation energy -53 kcal/mol

---

### Pr4Rh12B3
Space group P4/mmm (No. 123), 19 atoms in the conventional cell
Cell: a = 4.203 Å, c = 16.378 Å
Pr ×2 at 0.5000 0.5000 0.8799; neighbours 12 Rh at 2.88–2.97 Å, 4 B at 3.54 Å, 6 Pr at 3.93–4.20 Å
Pr ×2 at 0.5000 0.5000 0.3732; neighbours 12 Rh at 2.95–2.97 Å, 6 Pr at 4.15–4.20 Å
B ×2 at 0.0000 0.0000 0.2375; neighbours 6 Rh at 2.04–2.18 Å, 4 Pr at 3.54 Å
B ×1 at 0.0000 0.0000 0.5000; neighbours 6 Rh at 2.10–2.12 Å
Rh ×2 at 0.0000 0.0000 0.8872; neighbours 1 B at 2.04 Å, 8 Rh at 2.80–3.03 Å, 4 Pr at 2.97 Å
Rh ×2 at 0.0000 0.0000 0.3707; neighbours 2 B at 2.12–2.18 Å, 8 Rh at 2.93–2.98 Å, 4 Pr at 2.97 Å
Rh ×2 at 0.0000 0.5000 0.0000; neighbours 8 Rh at 2.80–2.97 Å, 4 Pr at 2.88 Å
Rh ×4 at 0.0000 0.5000 0.2463; neighbours 2 B at 2.11 Å, 8 Rh at 2.93–3.03 Å, 4 Pr at 2.95 Å
Rh ×2 at 0.0000 0.5000 0.5000; neighbours 2 B at 2.10 Å, 4 Pr at 2.95 Å, 8 Rh at 2.97 Å
Volume 289.3 Å³ per formula unit, formation energy -279 kcal/mol

---

Crystal structures (±5 kJ/mol per atom)

Sb2P3Se9
Space group P2_1/c (No. 14), 56 atoms in the conventional cell
Cell: a = 9.475 Å, b = 7.449 Å, c = 22.558 Å, β = 113.64 °
Sb ×4 at 0.6123 0.7855 0.3578; neighbours 3 Se at 2.63–2.71 Å
Sb ×4 at 0.9460 0.9099 0.6573; neighbours 5 Se at 2.70–3.08 Å
P ×4 at 0.4225 0.9520 0.4512; neighbours 3 Se at 2.14–2.22 Å, 1 P at 2.22 Å
P ×4 at 0.0741 0.0688 0.1438; neighbours 3 Se at 2.17–2.22 Å, 1 P at 2.23 Å
P ×4 at 0.7534 0.1499 0.8141; neighbours 3 Se at 2.16–2.22 Å, 1 P at 2.23 Å
Se ×4 at 0.2244 0.7467 0.2713; neighbours 1 P at 2.16 Å, 1 Sb at 3.08 Å
Se ×4 at 0.5257 0.0345 0.7971; neighbours 1 P at 2.21 Å, 1 Sb at 2.71 Å
Se ×4 at 0.1573 0.8520 0.6074; neighbours 1 P at 2.22 Å, 1 Sb at 2.70 Å
Se ×4 at 0.1508 0.2260 0.7181; neighbours 1 P at 2.17 Å, 1 Sb at 3.01 Å
Se ×4 at 0.8492 0.5569 0.6184; neighbours 1 P at 2.18 Å, 1 Sb at 2.81 Å
Se ×4 at 0.1238 0.3490 0.5595; neighbours 1 P at 2.22 Å, 1 Sb at 2.64 Å
Se ×4 at 0.1979 0.5773 0.9583; neighbours 1 P at 2.21 Å, 1 Sb at 2.71 Å
Se ×4 at 0.4306 0.3576 0.8817; neighbours 1 P at 2.14 Å
Se ×4 at 0.5166 0.8182 0.9471; neighbours 1 P at 2.22 Å, 1 Sb at 2.63 Å
Volume 364.6 Å³ per formula unit, formation energy -226 kJ/mol

CoH20N6S2ClO4
Space group P2_1/c (No. 14), 136 atoms in the conventional cell
Cell: a = 7.012 Å, b = 13.594 Å, c = 12.627 Å, β = 90.56 °
Co ×2 at 0.5000 0.0000 0.5000; neighbours 6 N at 1.95 Å
Co ×2 at 0.0000 0.5000 0.5000; neighbours 6 N at 1.95 Å
H ×4 at 0.4712 0.9254 0.3199; neighbours 1 N at 1.02 Å
H ×4 at 0.3669 0.8511 0.4053; neighbours 1 N at 1.02 Å
H ×4 at 0.6000 0.8511 0.3932; neighbours 1 N at 1.02 Å
H ×4 at 0.2038 0.0211 0.3868; neighbours 1 N at 1.02 Å
H ×4 at 0.2016 0.1023 0.4817; neighbours 1 N at 1.02 Å
H ×4 at 0.3343 0.1231 0.3788; neighbours 1 N at 1.03 Å
H ×4 at 0.7566 0.1211 0.4467; neighbours 1 N at 1.02 Å
H ×4 at 0.6286 0.0894 0.3409; neighbours 1 N at 1.02 Å
H ×4 at 0.7902 0.0152 0.3874; neighbours 1 N at 1.02 Å
H ×4 at 0.0018 0.4827 0.2991; neighbours 1 N at 1.02 Å
H ×4 at 0.8258 0.5524 0.3363; neighbours 1 N at 1.02 Å
H ×4 at 0.0421 0.5977 0.3284; neighbours 1 N at 1.02 Å
H ×4 at 0.3148 0.5744 0.4521; neighbours 1 N at 1.02 Å
H ×4 at 0.1801 0.6607 0.5020; neighbours 1 N at 1.02 Å
H ×4 at 0.2909 0.5810 0.5805; neighbours 1 N at 1.02 Å
H ×4 at 0.7933 0.6531 0.4822; neighbours 1 N at 1.02 Å
H ×4 at 0.8980 0.6524 0.5978; neighbours 1 N at 1.02 Å
H ×4 at 0.7102 0.5836 0.5784; neighbours 1 N at 1.02 Å
H ×4 at 0.4524 0.7546 0.2090; neighbours 1 O at 0.97 Å
H ×4 at 0.6612 0.7469 0.2458; neighbours 1 O at 0.97 Å
S ×4 at 0.1063 0.7580 0.2247; neighbours 1 S at 1.99 Å
S ×4 at 0.0008 0.8129 0.3581; neighbours 3 O at 1.47 Å, 1 S at 1.99 Å
N ×4 at 0.4824 0.8955 0.3942; neighbours 3 H at 1.02 Å, 1 Co at 1.95 Å
N ×4 at 0.2883 0.0687 0.4287; neighbours 3 H at 1.02 Å, 1 Co at 1.96 Å
N ×4 at 0.6880 0.0643 0.4098; neighbours 3 H at 1.02 Å, 1 Co at 1.96 Å
N ×4 at 0.9666 0.5371 0.3511; neighbours 3 H at 1.02 Å, 1 Co at 1.96 Å
N ×4 at 0.2185 0.5887 0.5106; neighbours 3 H at 1.02 Å, 1 Co at 1.95 Å
N ×4 at 0.8320 0.6078 0.5433; neighbours 3 H at 1.02 Å, 1 Co at 1.96 Å
Cl ×4 at 0.5038 0.5264 0.3223
O ×4 at 0.9828 0.9209 0.3491; neighbours 1 S at 1.48 Å
O ×4 at 0.1286 0.7892 0.4479; neighbours 1 S at 1.47 Å
O ×4 at 0.8118 0.7683 0.3759; neighbours 1 S at 1.48 Å
O ×4 at 0.5807 0.7455 0.1828; neighbours 2 H at 0.97 Å
Volume 300.9 Å³ per formula unit, formation energy -2092 kJ/mol

Lu2RhPd
Space group Fm-3m (No. 225), 16 atoms in the conventional cell
Cell: a = 6.718 Å
Lu ×8 at 0.2500 0.2500 0.7500; neighbours 4 Rh at 2.91 Å, 4 Pd at 2.91 Å, 6 Lu at 3.36 Å
Pd ×4 at 0.5000 0.0000 0.5000; neighbours 8 Lu at 2.91 Å, 6 Rh at 3.36 Å
Rh ×4 at 0.0000 0.0000 0.5000; neighbours 8 Lu at 2.91 Å, 6 Pd at 3.36 Å
Volume 75.8 Å³ per formula unit, formation energy -372 kJ/mol